Crystal structures (calculated, ±0.05 eV/atom)

### ReN2
Space group C2/m (No. 12), 12 atoms in the conventional cell
Cell: a = 6.790 Å, b = 2.801 Å, c = 5.705 Å, β = 96.39 °
Re ×4 at 0.3248 0.0000 0.7689; neighbours 7 N at 2.06–2.16 Å, 2 Re at 2.80 Å
N ×4 at 0.1271 0.5000 0.8646; neighbours 4 Re at 2.06–2.08 Å
N ×4 at 0.0978 0.0000 0.4716; neighbours 1 N at 1.40 Å, 3 Re at 2.07–2.16 Å
Volume 27.0 Å³ per formula unit, formation energy 0.263 eV/atom

### Re3N4
Space group Pmn2_1 (No. 31), 28 atoms in the conventional cell
Cell: a = 5.789 Å, b = 9.837 Å, c = 5.245 Å
Re ×4 at 0.7723 0.2382 0.4913; neighbours 6 N at 2.05–2.14 Å, 4 Re at 2.64–2.70 Å
Re ×2 at 0.0000 0.5299 0.5002; neighbours 6 N at 2.07–2.16 Å, 2 Re at 2.77–2.83 Å
Re ×2 at 0.0000 0.9810 0.0138; neighbours 6 N at 2.02–2.12 Å, 3 Re at 2.61–2.67 Å
Re ×2 at 0.0000 0.3481 0.0962; neighbours 4 N at 1.93–1.99 Å, 3 Re at 2.68–2.77 Å
Re ×2 at 0.0000 0.8126 0.3975; neighbours 4 N at 1.86–1.96 Å, 4 Re at 2.61–2.83 Å
N ×2 at 0.0000 0.3435 0.7175; neighbours 4 Re at 1.99–2.16 Å
N ×2 at 0.0000 0.8253 0.7642; neighbours 4 Re at 1.93–2.07 Å
N ×2 at 0.0000 0.6592 0.1896; neighbours 4 Re at 1.86–2.14 Å
N ×2 at 0.0000 0.1577 0.2233; neighbours 4 Re at 1.99–2.08 Å
N ×4 at 0.7461 0.4248 0.2856; neighbours 4 Re at 1.93–2.13 Å
N ×4 at 0.2617 0.9192 0.2721; neighbours 4 Re at 1.96–2.14 Å
Volume 74.7 Å³ per formula unit, formation energy 0.289 eV/atom

### ReN2
Space group P2/c (No. 13), 6 atoms in the conventional cell
Cell: a = 4.203 Å, b = 2.918 Å, c = 4.986 Å, β = 114.79 °
Re ×2 at 0.5000 0.8138 0.2500; neighbours 6 N at 2.07–2.11 Å, 2 Re at 2.72 Å
N ×4 at 0.1799 0.3036 0.3089; neighbours 1 N at 1.37 Å, 3 Re at 2.07–2.11 Å
Volume 27.8 Å³ per formula unit, formation energy 0.412 eV/atom

---

Crystal structure (±1.2 kcal/mol per atom)

ReN2
Space group P6_3/mmc (No. 194), 6 atoms in the conventional cell
Cell: a = 2.897 Å, c = 7.726 Å
Re ×2 at 0.3333 0.6667 0.7500; neighbours 6 N at 2.08 Å
N ×4 at 0.0000 0.0000 0.9110; neighbours 1 N at 1.38 Å, 3 Re at 2.08 Å
Volume 28.1 Å³ per formula unit, formation energy 34 kcal/mol